# Crystal structure (computed, ±0.03 eV per atom)

Ca2SnS4
Space group Cmmm (No. 65), 14 atoms in the conventional cell
Cell: a = 8.095 Å, b = 11.201 Å, c = 3.819 Å
Ca ×4 at 0.2500 0.2500 0.0000
Sn ×2 at 0.5000 0.0000 0.5000
S ×4 at 0.0000 0.2711 0.5000
S ×4 at 0.7171 0.0000 0.0000
Volume 173.2 Å³ per formula unit, formation energy -11.19 eV per formula unit